## Relaxed crystal structures (calculated, ±3 kJ/mol per atom)

### Ba2HoCl7
Space group P2_1/c (No. 14), 40 atoms in the conventional cell
Cell: a = 6.759 Å, b = 15.425 Å, c = 10.443 Å, β = 90.60 °
Ba ×4 at 0.2360 0.2793 0.4501; neighbours 10 Cl at 3.06–3.95 Å
Ba ×4 at 0.7648 0.4389 0.1758; neighbours 10 Cl at 3.07–3.98 Å
Ho ×4 at 0.7177 0.1267 0.2170; neighbours 7 Cl at 2.65–2.76 Å
Cl ×4 at 0.3683 0.0699 0.1217; neighbours 1 Ho at 2.70 Å, 2 Ba at 3.06 Å
Cl ×4 at 0.9880 0.1047 0.4149; neighbours 1 Ho at 2.76 Å, 3 Ba at 3.19 Å
Cl ×4 at 0.7945 0.9582 0.2131; neighbours 1 Ho at 2.65 Å, 3 Ba at 3.20–3.98 Å
Cl ×4 at 0.7905 0.3594 0.4682; neighbours 1 Ho at 2.66 Å, 3 Ba at 3.26–3.95 Å
Cl ×4 at 0.9899 0.2575 0.1970; neighbours 1 Ho at 2.74 Å, 3 Ba at 3.13–3.19 Å
Cl ×4 at 0.4995 0.2726 0.2037; neighbours 1 Ho at 2.69 Å, 3 Ba at 3.14–3.28 Å
Cl ×4 at 0.4980 0.1039 0.4289; neighbours 1 Ho at 2.70 Å, 3 Ba at 3.20–3.28 Å
Volume 272.2 Å³ per formula unit, formation energy -2768 kJ/mol

### Ba2InClO3
Space group P4/nmm (No. 129), 14 atoms in the conventional cell, origin choice 2
Cell: a = 4.201 Å, c = 14.926 Å
Ba ×2 at 0.7500 0.7500 0.0956; neighbours 9 O at 2.55–2.99 Å
Ba ×2 at 0.7500 0.7500 0.3531; neighbours 4 O at 2.71 Å, 5 Cl at 3.17–3.29 Å
In ×2 at 0.7500 0.7500 0.7859; neighbours 5 O at 2.08–2.13 Å, 1 Cl at 3.17 Å
Cl ×2 at 0.7500 0.7500 0.5736; neighbours 5 Ba at 3.17–3.29 Å, 1 In at 3.17 Å
O ×2 at 0.2500 0.2500 0.0749; neighbours 1 In at 2.08 Å, 5 Ba at 2.55–2.99 Å
O ×4 at 0.2500 0.7500 0.2385; neighbours 2 In at 2.13 Å, 4 Ba at 2.71–2.99 Å
Volume 131.7 Å³ per formula unit, formation energy -1806 kJ/mol
Same arrangement of atoms: Ca2FeClO3, Ba2InBrO3

### Ba3InS4Cl
Space group I4/mcm (No. 140), 36 atoms in the conventional cell
Cell: a = 8.300 Å, c = 14.326 Å
Ba ×8 at 0.1530 0.6530 0.5000; neighbours 6 S at 3.00–3.30 Å, 2 Cl at 3.15 Å
Ba ×4 at 0.0000 0.0000 0.2500; neighbours 8 S at 3.48 Å, 2 Cl at 3.58 Å
In ×4 at 0.5000 0.0000 0.2500; neighbours 4 S at 2.42 Å
S ×16 at 0.6596 0.1596 0.3575; neighbours 1 In at 2.42 Å, 5 Ba at 3.00–3.48 Å
Cl ×4 at 0.0000 0.0000 0.5000; neighbours 6 Ba at 3.15–3.58 Å
Volume 246.7 Å³ per formula unit, formation energy -1846 kJ/mol
Same arrangement of atoms: Ba3InSe4Cl, Sr3AlO4F, Sr3GaO4F

* * *

## Relaxed crystal structures (±0.03 eV per atom)

Ba3InSe4Cl
Space group I4/mcm (No. 140), 36 atoms in the conventional cell
Cell: a = 8.485 Å, c = 15.031 Å
Ba ×8 at 0.3475 0.1525 0.0000; neighbours 6 Se at 3.09–3.43 Å, 2 Cl at 3.22 Å
Ba ×4 at 0.0000 0.0000 0.2500; neighbours 8 Se at 3.57 Å, 2 Cl at 3.76 Å
In ×4 at 0.0000 0.5000 0.2500; neighbours 4 Se at 2.53 Å
Se ×16 at 0.1625 0.3375 0.1425; neighbours 1 In at 2.53 Å, 5 Ba at 3.09–3.57 Å
Cl ×4 at 0.0000 0.0000 0.0000; neighbours 6 Ba at 3.22–3.76 Å
Volume 270.6 Å³ per formula unit, formation energy -18.37 eV per formula unit

---

LiBa6IrNb2Cl2O12
Space group P1 (No. 1), 24 atoms in the conventional cell
Cell: a = 5.853 Å, b = 5.863 Å, c = 15.205 Å, α = 86.99 °, β = 89.97 °, γ = 60.16 °
Ba ×1 at 0.3003 0.3782 0.3693; neighbours 3 O at 2.53–2.67 Å, 4 Cl at 3.15–3.67 Å
Ba ×1 at 0.3470 0.2927 0.7843; neighbours 9 O at 2.61–3.14 Å, 1 Cl at 3.15 Å
Ba ×1 at 0.6700 0.6475 0.6374; neighbours 3 O at 2.51 Å, 4 Cl at 3.18–3.53 Å
Ba ×1 at 0.6897 0.6061 0.9114; neighbours 10 O at 2.75–3.01 Å
Ba ×1 at 0.3675 0.2505 0.0375; neighbours 11 O at 2.58–3.53 Å
Ba ×1 at 0.6178 0.7420 0.2245; neighbours 9 O at 2.47–3.39 Å, 1 Cl at 3.09 Å
Li ×1 at 0.2027 0.5654 0.1799; neighbours 5 O at 1.87–2.22 Å
Nb ×1 at 0.0190 0.9471 0.8164; neighbours 6 O at 1.88–2.15 Å, 1 Ir at 2.84 Å
Nb ×1 at 0.9440 0.0916 0.1829; neighbours 6 O at 1.91–2.17 Å, 1 Ir at 2.87 Å
Ir ×1 at 0.0141 0.9541 0.0028; neighbours 6 O at 2.06–2.12 Å, 2 Nb at 2.84–2.87 Å
Cl ×1 at 0.6568 0.6668 0.4279; neighbours 5 Ba at 3.09–3.67 Å
Cl ×1 at 0.3316 0.3185 0.5769; neighbours 5 Ba at 3.15–3.53 Å
O ×1 at 0.1814 0.6369 0.9190; neighbours 1 Ir at 2.12 Å, 1 Nb at 2.15 Å, 4 Ba at 2.58–2.97 Å
O ×1 at 0.8744 0.7654 0.7605; neighbours 1 Nb at 1.89 Å, 4 Ba at 2.52–3.14 Å
O ×1 at 0.0924 0.7977 0.2705; neighbours 1 Li at 1.87 Å, 1 Nb at 1.94 Å, 3 Ba at 2.53–3.04 Å
O ×1 at 0.8370 0.2767 0.7541; neighbours 1 Nb at 1.88 Å, 4 Ba at 2.51–3.07 Å
O ×1 at 0.3451 0.7983 0.7599; neighbours 1 Nb at 1.89 Å, 4 Ba at 2.52–2.96 Å
O ×1 at 0.8358 0.2995 0.0667; neighbours 1 Nb at 2.00 Å, 1 Ir at 2.06 Å, 4 Ba at 2.75–3.39 Å
O ×1 at 0.5954 0.2806 0.2268; neighbours 1 Nb at 1.91 Å, 1 Li at 2.15 Å, 4 Ba at 2.67–3.22 Å
O ×1 at 0.8539 0.8428 0.1064; neighbours 1 Ir at 2.07 Å, 1 Li at 2.14 Å, 1 Nb at 2.17 Å, 3 Ba at 2.49–3.49 Å
O ×1 at 0.2835 0.8532 0.1059; neighbours 1 Ir at 2.07 Å, 1 Nb at 2.16 Å, 1 Li at 2.22 Å, 3 Ba at 2.47–3.53 Å
O ×1 at 0.1717 0.0999 0.9084; neighbours 1 Ir at 2.07 Å, 1 Nb at 2.12 Å, 4 Ba at 2.61–2.97 Å
O ×1 at 0.0983 0.2849 0.2272; neighbours 1 Nb at 1.91 Å, 1 Li at 2.11 Å, 4 Ba at 2.67–3.25 Å
O ×1 at 0.7124 0.0827 0.9086; neighbours 1 Ir at 2.07 Å, 1 Nb at 2.12 Å, 4 Ba at 2.61–3.01 Å
Volume 451.8 Å³ per formula unit, formation energy -67.05 eV per formula unit